Relaxed crystal structure (calculated, machine-learned potential, ±0.03 eV per atom)

CaN2Cl2
Space group Cmce (No. 64), 20 atoms in the conventional cell
Cell: a = 7.544 Å, b = 12.627 Å, c = 5.424 Å
Ca ×4 at 0.5000 0.0000 0.5000; neighbours 4 Cl at 2.66 Å, 2 N at 2.74 Å
N ×8 at 0.0000 0.1800 0.7192; neighbours 1 Ca at 2.74 Å
Cl ×8 at 0.2500 0.1025 0.2500; neighbours 2 Ca at 2.66 Å
Volume 129.2 Å³ per formula unit, formation energy 2.32 eV per formula unit


Relaxed crystal structures (±3 kJ/mol per atom)

Sr3CaN2Cl2
Space group Cm (No. 8), 16 atoms in the conventional cell
Cell: a = 13.919 Å, b = 3.817 Å, c = 6.616 Å, β = 99.06 °
Sr ×2 at 0.6501 0.5000 0.3820; neighbours 3 N at 2.60 Å, 3 Cl at 3.02–3.04 Å
Sr ×2 at 0.8438 0.0000 0.6153; neighbours 3 N at 2.60 Å, 3 Cl at 3.06–3.08 Å
Sr ×2 at 0.8467 0.5000 0.1147; neighbours 3 N at 2.57 Å, 3 Cl at 3.10–3.12 Å
Ca ×2 at 0.6601 0.0000 0.8893; neighbours 3 N at 2.47–2.49 Å, 3 Cl at 3.04–3.08 Å
N ×2 at 0.7459 0.5000 0.7543; neighbours 2 Ca at 2.49 Å, 4 Sr at 2.57–2.61 Å
N ×2 at 0.7482 0.0000 0.2438; neighbours 1 Ca at 2.47 Å, 5 Sr at 2.57–2.60 Å
Cl ×2 at 0.5004 0.0000 0.5091; neighbours 5 Sr at 3.04–3.10 Å, 1 Ca at 3.08 Å
Cl ×2 at 0.5049 0.5000 0.9915; neighbours 4 Sr at 3.02–3.12 Å, 2 Ca at 3.04 Å
Volume 173.6 Å³ per formula unit, formation energy -1291 kJ/mol

CaW6NCl18
Space group Pm (No. 6), 52 atoms in the conventional cell
Cell: a = 8.895 Å, b = 17.427 Å, c = 8.910 Å, β = 119.72 °
Ca ×2 at 0.0026 0.7499 0.0017; neighbours 6 Cl at 2.74–2.77 Å
W ×2 at 0.3008 0.9206 0.4720; neighbours 1 N at 2.15 Å, 5 Cl at 2.39–2.46 Å, 3 W at 2.73–2.77 Å
W ×2 at 0.7035 0.5868 0.5209; neighbours 1 N at 2.13 Å, 5 Cl at 2.37–2.47 Å, 2 W at 2.60–2.73 Å
W ×2 at 0.1851 0.9136 0.7045; neighbours 1 N at 2.13 Å, 5 Cl at 2.37–2.46 Å, 2 W at 2.60–2.74 Å
W ×2 at 0.8227 0.5864 0.3075; neighbours 1 N at 2.13 Å, 5 Cl at 2.37–2.47 Å, 2 W at 2.60–2.74 Å
W ×2 at 0.5166 0.9131 0.8215; neighbours 1 N at 2.13 Å, 5 Cl at 2.37–2.47 Å, 2 W at 2.60–2.73 Å
W ×2 at 0.4721 0.5793 0.1747; neighbours 1 N at 2.15 Å, 5 Cl at 2.40–2.46 Å, 3 W at 2.73–2.76 Å
N ×1 at 0.3358 0.0000 0.6719; neighbours 6 W at 2.13–2.15 Å
N ×1 at 0.6716 0.5000 0.3393; neighbours 6 W at 2.13–2.15 Å
Cl ×1 at 0.5816 0.0000 0.0623; neighbours 2 W at 2.45 Å
Cl ×1 at 0.4249 0.5000 0.9305; neighbours 2 W at 2.43 Å
Cl ×1 at 0.4971 0.0000 0.4227; neighbours 2 W at 2.43 Å
Cl ×1 at 0.5257 0.5000 0.5859; neighbours 2 W at 2.46 Å
Cl ×1 at 0.9434 0.0000 0.5269; neighbours 2 W at 2.45 Å
Cl ×1 at 0.0639 0.5000 0.4832; neighbours 2 W at 2.45 Å
Cl ×2 at 0.1022 0.8274 0.4704; neighbours 2 W at 2.37–2.39 Å
Cl ×2 at 0.8981 0.6822 0.5249; neighbours 2 W at 2.39 Å
Cl ×2 at 0.3729 0.8174 0.8966; neighbours 2 W at 2.39 Å
Cl ×2 at 0.6213 0.6725 0.0990; neighbours 2 W at 2.37–2.40 Å
Cl ×2 at 0.5238 0.8268 0.6194; neighbours 2 W at 2.37–2.40 Å
Cl ×2 at 0.4697 0.6734 0.3698; neighbours 2 W at 2.37–2.40 Å
Cl ×1 at 0.0628 0.0000 0.2682; neighbours 2 W at 2.43 Å
Cl ×1 at 0.9239 0.5000 0.7278; neighbours 2 W at 2.44 Å
Cl ×1 at 0.1988 0.0000 0.9260; neighbours 2 W at 2.44 Å
Cl ×1 at 0.8079 0.5000 0.0838; neighbours 2 W at 2.45 Å
Cl ×1 at 0.7249 0.0000 0.8058; neighbours 2 W at 2.45 Å
Cl ×1 at 0.2679 0.5000 0.2101; neighbours 2 W at 2.42 Å
Cl ×2 at 0.7767 0.8447 0.0391; neighbours 1 W at 2.47 Å, 1 Ca at 2.74 Å
Cl ×2 at 0.2144 0.6479 0.9574; neighbours 1 W at 2.46 Å, 1 Ca at 2.76 Å
Cl ×2 at 0.2608 0.8508 0.2149; neighbours 1 W at 2.46 Å, 1 Ca at 2.77 Å
Cl ×2 at 0.7388 0.6552 0.7786; neighbours 1 W at 2.47 Å, 1 Ca at 2.75 Å
Cl ×2 at 0.9621 0.8466 0.7419; neighbours 1 W at 2.46 Å, 1 Ca at 2.74 Å
Cl ×2 at 0.0405 0.6548 0.2633; neighbours 1 W at 2.47 Å, 1 Ca at 2.74 Å
Volume 599.7 Å³ per formula unit, formation energy -2843 kJ/mol

CaNb2Te4Cl10O
Space group P1 (No. 1), 18 atoms in the conventional cell
Cell: a = 7.709 Å, b = 8.290 Å, c = 8.382 Å, α = 85.80 °, β = 80.75 °, γ = 80.66 °
Ca ×1 at 0.4957 0.7749 0.2269; neighbours 6 Cl at 2.81–2.95 Å, 2 Te at 3.38–3.40 Å
Nb ×1 at 0.5303 0.6388 0.6712; neighbours 1 O at 1.99 Å, 5 Cl at 2.30–2.46 Å
Nb ×1 at 0.4639 0.3380 0.3778; neighbours 1 O at 1.79 Å, 5 Cl at 2.31–2.57 Å
Te ×1 at 0.0772 0.9667 0.2069; neighbours 2 Te at 2.72–2.74 Å, 1 Ca at 3.38 Å
Te ×1 at 0.1225 0.1837 0.9493; neighbours 2 Te at 2.72 Å
Te ×1 at 0.9119 0.7944 0.0253; neighbours 2 Te at 2.73 Å, 1 Ca at 3.40 Å
Te ×1 at 0.8622 0.0688 0.8265; neighbours 2 Te at 2.72 Å
Cl ×1 at 0.4567 0.1262 0.1712; neighbours 1 Nb at 2.57 Å, 1 Ca at 2.89 Å
Cl ×1 at 0.3093 0.5280 0.8393; neighbours 1 Nb at 2.30 Å
Cl ×1 at 0.6724 0.1406 0.4766; neighbours 1 Nb at 2.31 Å
Cl ×1 at 0.2581 0.5461 0.2427; neighbours 1 Nb at 2.49 Å, 1 Ca at 2.83 Å
Cl ×1 at 0.6801 0.4476 0.1704; neighbours 1 Nb at 2.44 Å, 1 Ca at 2.89 Å
Cl ×1 at 0.2067 0.2596 0.5237; neighbours 1 Nb at 2.32 Å
Cl ×1 at 0.7849 0.4830 0.7523; neighbours 1 Nb at 2.34 Å
Cl ×1 at 0.7413 0.7386 0.4477; neighbours 1 Nb at 2.46 Å, 1 Ca at 2.82 Å
Cl ×1 at 0.3150 0.8359 0.5408; neighbours 1 Nb at 2.46 Å, 1 Ca at 2.81 Å
Cl ×1 at 0.5237 0.8394 0.8730; neighbours 1 Nb at 2.45 Å, 1 Ca at 2.95 Å
O ×1 at 0.4957 0.4827 0.5142; neighbours 2 Nb at 1.79–1.99 Å
Volume 521.1 Å³ per formula unit, formation energy -2299 kJ/mol

CaNb2Te4Cl10O
Space group P1 (No. 1), 18 atoms in the conventional cell
Cell: a = 6.311 Å, b = 8.351 Å, c = 9.979 Å, α = 84.73 °, β = 87.37 °, γ = 74.84 °
Ca ×1 at 0.7767 0.1150 0.6372; neighbours 5 Cl at 2.68–2.79 Å, 2 Te at 3.41–3.90 Å
Nb ×1 at 0.1644 0.3735 0.3642; neighbours 1 O at 1.80 Å, 5 Cl at 2.29–2.48 Å
Nb ×1 at 0.8521 0.6495 0.6270; neighbours 1 O at 1.98 Å, 5 Cl at 2.31–2.53 Å
Te ×1 at 0.1393 0.1197 0.8793; neighbours 2 Te at 2.73–2.76 Å, 1 Ca at 3.41 Å
Te ×1 at 0.2007 0.8073 0.0049; neighbours 2 Te at 2.72 Å
Te ×1 at 0.7383 0.2209 0.0117; neighbours 2 Te at 2.71–2.76 Å, 1 Ca at 3.90 Å
Te ×1 at 0.8109 0.9118 0.1401; neighbours 2 Te at 2.71 Å
Cl ×1 at 0.6403 0.8584 0.7842; neighbours 1 Nb at 2.53 Å, 1 Ca at 2.79 Å
Cl ×1 at 0.9583 0.5180 0.1797; neighbours 1 Nb at 2.35 Å
Cl ×1 at 0.0971 0.8304 0.5912; neighbours 1 Nb at 2.42 Å, 1 Ca at 2.75 Å
Cl ×1 at 0.6249 0.4518 0.6822; neighbours 1 Nb at 2.47 Å, 1 Ca at 2.79 Å
Cl ×1 at 0.0704 0.5069 0.8085; neighbours 1 Nb at 2.36 Å
Cl ×1 at 0.6217 0.7967 0.4596; neighbours 1 Nb at 2.31 Å
Cl ×1 at 0.4350 0.5092 0.3187; neighbours 1 Nb at 2.29 Å
Cl ×1 at 0.3542 0.1825 0.5488; neighbours 1 Nb at 2.46 Å, 1 Ca at 2.75 Å
Cl ×1 at 0.8961 0.2022 0.3858; neighbours 1 Nb at 2.48 Å, 1 Ca at 2.68 Å
Cl ×1 at 0.3583 0.1570 0.2145; neighbours 1 Nb at 2.48 Å
O ×1 at 0.0191 0.5035 0.4911; neighbours 2 Nb at 1.80–1.98 Å
Volume 505.3 Å³ per formula unit, formation energy -2319 kJ/mol

CaCl2O4
Space group P-1 (No. 2), 14 atoms in the conventional cell
Cell: a = 4.249 Å, b = 6.033 Å, c = 10.466 Å, α = 85.06 °, β = 88.77 °, γ = 77.53 °
Ca ×2 at 0.8533 0.2338 0.8719; neighbours 5 O at 2.28–2.75 Å, 6 Cl at 2.93–3.50 Å
Cl ×2 at 0.5965 0.7217 0.8919; neighbours 1 O at 1.66 Å, 4 Ca at 2.93–3.50 Å
Cl ×2 at 0.3015 0.4420 0.6490; neighbours 1 O at 1.69 Å, 2 Ca at 3.31 Å
O ×2 at 0.1318 0.1419 0.0624; neighbours 1 Cl at 1.66 Å, 2 Ca at 2.30 Å
O ×2 at 0.9347 0.0091 0.6521; neighbours 1 O at 1.20 Å, 1 Ca at 2.75 Å
O ×2 at 0.3296 0.3169 0.8002; neighbours 1 Cl at 1.69 Å, 2 Ca at 2.28–2.30 Å
O ×2 at 0.7388 0.9254 0.6034; neighbours 1 O at 1.20 Å
Volume 130.5 Å³ per formula unit, formation energy -670 kJ/mol

CaCl2O6
Space group P2_1/c (No. 14), 36 atoms in the conventional cell
Cell: a = 6.957 Å, b = 10.320 Å, c = 8.595 Å, β = 124.89 °
Ca ×4 at 0.2537 0.8946 0.4871; neighbours 8 O at 2.36–2.65 Å, 3 Cl at 3.23–3.60 Å
Cl ×4 at 0.1710 0.2026 0.4159; neighbours 3 O at 1.47–1.50 Å, 2 Ca at 3.23–3.60 Å
Cl ×4 at 0.7052 0.0635 0.9162; neighbours 3 O at 1.48 Å, 1 Ca at 3.49 Å
O ×4 at 0.3721 0.1172 0.4688; neighbours 1 Cl at 1.49 Å, 2 Ca at 2.41–2.48 Å
O ×4 at 0.1682 0.9195 0.1749; neighbours 1 Cl at 1.49 Å, 1 Ca at 2.41 Å
O ×4 at 0.0012 0.6071 0.0983; neighbours 1 Cl at 1.50 Å, 2 Ca at 2.43–2.65 Å
O ×4 at 0.0728 0.2510 0.2239; neighbours 1 Cl at 1.47 Å, 1 Ca at 2.44 Å
O ×4 at 0.4158 0.6884 0.6099; neighbours 1 Cl at 1.49 Å, 1 Ca at 2.36 Å
O ×4 at 0.4811 0.4653 0.6912; neighbours 1 Cl at 1.48 Å, 1 Ca at 2.40 Å
Volume 126.5 Å³ per formula unit, formation energy -746 kJ/mol